Polymorphs of Mg14AlSn (computed, ±7 meV/atom)

1) P-6m2, 353.8 Å³ per formula unit, energy above the lowest 0 meV/atom; a = 6.306 Å, c = 10.273 Å
   Mg: 10 to 12 Mg at 3.12–3.18 Å, 0 to 2 Al at 3.11–3.15 Å, 0 to 2 Sn at 3.15–3.18 Å
   Al: 12 Mg at 3.11–3.15 Å
   Sn: 12 Mg at 3.15–3.18 Å

2) Amm2, 355.5 Å³ per formula unit, energy above the lowest 8 meV/atom; a = 10.225 Å, b = 6.391 Å, c = 10.881 Å
   Mg: 8 to 12 Mg at 3.10–3.24 Å, 0 to 2 Al at 3.09–3.19 Å, 0 to 2 Sn at 3.11–3.18 Å
   Al: 10 Mg at 3.09–3.19 Å, 2 Sn at 3.20 Å
   Sn: 10 Mg at 3.11–3.18 Å, 2 Al at 3.20 Å

---

Polymorphs of Mg14BBi (±2 kcal/mol)

1) Cm, 371.3 Å³ per formula unit, relative energy 0.0 kcal/mol
   Mg: 0 to 1 B at 2.27–2.30 Å, 10 to 12 Mg at 3.11–3.28 Å, 0 to 2 Bi at 3.16–3.31 Å
   Bi: 12 Mg at 3.16–3.31 Å
   B: 6 Mg at 2.27–2.30 Å
2) Cm, 370.9 Å³ per formula unit, relative energy 1.9 kcal/mol
   Mg: 9 to 12 Mg at 3.08–3.37 Å, 0 to 1 B at 2.27–2.29 Å, 0 to 2 Bi at 3.03–3.34 Å
   Bi: 11 Mg at 3.03–3.34 Å
   B: 6 Mg at 2.27–2.29 Å

---

Polymorphs of Mg14BSb (±7 meV/atom)

1) Cm, 365.7 Å³ per formula unit, relative energy 0 meV/atom
   Mg: 0 to 1 B at 2.27–2.30 Å, 10 to 12 Mg at 3.11–3.27 Å, 0 to 2 Sb at 3.09–3.24 Å
   B: 6 Mg at 2.27–2.30 Å
   Sb: 12 Mg at 3.09–3.24 Å

2) Pm, 349.1 Å³ per formula unit, relative energy 13 meV/atom
   Mg: 9 to 11 Mg at 2.90–3.44 Å, 0 to 1 B at 2.45–2.66 Å, 0 to 2 Sb at 2.93–3.38 Å
   B: 8 Mg at 2.45–2.66 Å
   Sb: 12 Mg at 2.93–3.38 Å

---

Polymorphs of Mg14BiNbO16

A) Pm, 351.2 Å³ per formula unit, energy above the lowest 69 meV/atom; a = 8.488 Å, b = 4.088 Å, c = 10.137 Å, β = 93.1 °
   Mg: 4 to 6 O at 1.94–2.48 Å
   Nb: 6 O at 2.05–2.28 Å
   Bi: 4 O at 2.27–2.85 Å
   O: 2 to 6 Mg at 1.94–2.48 Å, 0 to 2 Nb at 2.05–2.28 Å, 0 to 2 Bi at 2.27–2.85 Å
B) P1, 371.7 Å³ per formula unit, energy above the lowest 0 meV/atom; a = 4.101 Å, b = 8.323 Å, c = 11.023 Å, α = 98.8 °, β = 90.5 °, γ = 90.3 °
   Mg: 4 to 6 O at 1.89–2.58 Å
   Nb: 5 O at 1.91–2.09 Å
   Bi: 1 O at 2.12 Å
   O: 2 to 6 Mg at 1.89–2.58 Å, 0 to 2 Nb at 1.91–2.09 Å, 0 to 1 Bi at 2.12 Å

---

Polymorphs of Mg14BiSiO16 (±20 kJ/mol)

1) Pm, 329.7 Å³ per formula unit, relative energy 0.0 kJ/mol; a = 4.493 Å, b = 8.333 Å, c = 8.805 Å, β = 90.3 °
   Mg: 5 to 6 O at 1.90–2.54 Å
   Si: 4 O at 1.58–1.72 Å
   Bi: 6 O at 2.16–2.91 Å
   O: 0 to 1 Si at 1.58–1.72 Å, 3 to 6 Mg at 1.90–2.54 Å, 0 to 2 Bi at 2.16–2.91 Å

2) P1, 365.3 Å³ per formula unit, relative energy 97.1 kJ/mol; a = 4.125 Å, b = 9.361 Å, c = 9.461 Å, α = 91.0 °, β = 90.0 °, γ = 90.2 °
   Mg: 4 to 6 O at 1.90–2.43 Å
   Si: 3 O at 1.68–1.77 Å
   Bi: 4 O at 2.26–2.68 Å
   O: 0 to 1 Si at 1.68–1.77 Å, 2 to 6 Mg at 1.90–2.43 Å, 0 to 2 Bi at 2.26–2.68 Å

---

Polymorphs of Mg14BiVO16

a) Pm, 365.6 Å³ per formula unit, energy above the lowest 0.0 kJ/mol
   Mg: 5 O at 1.93–2.29 Å
   V: 6 O at 1.89–2.16 Å
   Bi: 4 O at 2.35–2.87 Å
   O: 0 to 2 V at 1.89–2.16 Å, 2 to 5 Mg at 1.93–2.29 Å, 0 to 2 Bi at 2.35–2.87 Å

b) Cmmm, 319.9 Å³ per formula unit, energy above the lowest 167.3 kJ/mol
   Mg: 6 O at 1.92–2.34 Å
   V: 6 O at 2.15 Å
   Bi: 6 O at 2.15–2.40 Å
   O: 4 to 6 Mg at 1.92–2.34 Å, 0 to 2 V at 2.15 Å, 0 to 2 Bi at 2.15–2.40 Å